Crystal structures (computed, from a machine-learned potential, ±5 kJ/mol per atom)

### Dy2WO6
Space group C2/c (No. 15), 72 atoms in the conventional cell
Cell: a = 16.193 Å, b = 10.996 Å, c = 5.341 Å, β = 107.58 °
Dy ×8 at 0.6711 0.6157 0.3838; neighbours 8 O at 2.17–2.62 Å
Dy ×4 at 0.0000 0.3665 0.2500; neighbours 8 O at 2.25–2.44 Å
Dy ×4 at 0.0000 0.8926 0.2500; neighbours 8 O at 2.21–2.75 Å
W ×8 at 0.8462 0.6460 0.0650; neighbours 6 O at 1.80–2.81 Å
O ×8 at 0.5917 0.4833 0.0783; neighbours 4 Dy at 2.17–2.36 Å
O ×8 at 0.7680 0.2926 0.2637; neighbours 2 W at 1.85–2.81 Å, 2 Dy at 2.38–2.42 Å
O ×8 at 0.7657 0.5497 0.1389; neighbours 1 W at 1.81 Å, 2 Dy at 2.41–2.50 Å
O ×8 at 0.8965 0.7204 0.3797; neighbours 1 W at 1.82 Å, 3 Dy at 2.37–2.75 Å
O ×8 at 0.9206 0.5340 0.0156; neighbours 1 W at 1.80 Å, 2 Dy at 2.37–2.44 Å
O ×8 at 0.9244 0.2360 0.4213; neighbours 1 W at 2.11 Å, 3 Dy at 2.25–2.30 Å
Volume 113.3 Å³ per formula unit, formation energy -2850 kJ/mol

### LiCrVP4O14
Space group P1 (No. 1), 84 atoms in the conventional cell
Cell: a = 7.080 Å, b = 9.513 Å, c = 16.430 Å, α = 102.05 °, β = 96.10 °, γ = 111.60 °
Li: neighbours 4 O at 1.92–2.12 Å
V: neighbours 6 O at 1.79–2.00 Å
Cr: neighbours 6 O at 1.93–2.02 Å
P: neighbours 4 O at 1.48–1.62 Å
O: neighbours 1 to 2 P at 1.48–1.62 Å, 0 to 1 Cr at 1.93–2.02 Å, 0 to 1 V at 1.79–2.00 Å, 0 to 1 Li at 1.92–2.12 Å
Volume 246.4 Å³ per formula unit, formation energy -5073 kJ/mol

### Rb2CuSbBr6
Space group Fm-3m (No. 225), 40 atoms in the conventional cell
Cell: a = 10.758 Å
Rb ×8 at 0.7500 0.7500 0.7500; neighbours 12 Br at 3.80 Å
Cu ×4 at 0.5000 0.0000 0.0000; neighbours 6 Br at 2.61 Å
Sb ×4 at 0.0000 0.5000 0.5000; neighbours 6 Br at 2.77 Å
Br ×24 at 0.2570 0.5000 0.5000; neighbours 1 Cu at 2.61 Å, 1 Sb at 2.77 Å, 4 Rb at 3.80 Å
Volume 311.3 Å³ per formula unit, formation energy -1118 kJ/mol
Same arrangement of atoms: Rb2NaYF6, Rb2GaAuBr6, Cs2NaPbF6, K2AgScF6

### MgGa
Space group Cmmm (No. 65), 8 atoms in the conventional cell
Cell: a = 6.336 Å, b = 7.767 Å, c = 3.052 Å
Mg ×4 at 0.0000 0.7840 0.0000; neighbours 8 Ga at 2.92–2.99 Å, 5 Mg at 3.05–3.36 Å
Ga ×4 at 0.2905 0.0000 0.5000; neighbours 1 Ga at 2.65 Å, 8 Mg at 2.92–2.99 Å
Volume 37.5 Å³ per formula unit, formation energy -28 kJ/mol

### Na3SnSi3O9F
Space group C2/m (No. 12), 68 atoms in the conventional cell
Cell: a = 10.516 Å, b = 13.920 Å, c = 6.495 Å, β = 111.78 °
Na ×4 at 0.4882 0.0000 0.2378; neighbours 2 F at 2.19–2.24 Å, 4 O at 2.38–2.85 Å
Na ×8 at 0.7423 0.8647 0.5794; neighbours 1 F at 2.11 Å, 4 O at 2.29–2.84 Å
Si ×8 at 0.2023 0.8893 0.8990; neighbours 4 O at 1.61–1.64 Å
Si ×4 at 0.5000 0.2856 0.5000; neighbours 4 O at 1.61–1.63 Å
Sn ×4 at 0.5000 0.2237 0.0000; neighbours 6 O at 2.03–2.06 Å
O ×8 at 0.4493 0.7772 0.6623; neighbours 1 Si at 1.61 Å, 1 Sn at 2.06 Å, 2 Na at 2.38–2.84 Å
O ×8 at 0.3710 0.6461 0.3597; neighbours 2 Si at 1.63 Å, 1 Na at 2.31 Å
O ×8 at 0.6491 0.3241 0.0547; neighbours 1 Si at 1.61 Å, 1 Sn at 2.03 Å, 1 Na at 2.29 Å
O ×8 at 0.6344 0.1144 0.0355; neighbours 1 Si at 1.61 Å, 1 Sn at 2.03 Å, 2 Na at 2.38–2.85 Å
O ×4 at 0.8418 0.0000 0.0904; neighbours 2 Si at 1.62 Å
F ×4 at 0.6492 0.0000 0.5682; neighbours 4 Na at 2.11–2.24 Å
Volume 220.7 Å³ per formula unit, formation energy -4599 kJ/mol

### MgW2O4
Space group Pnma (No. 62), 28 atoms in the conventional cell
Cell: a = 8.723 Å, b = 2.743 Å, c = 11.269 Å
Mg ×4 at 0.2547 0.2500 0.3658; neighbours 7 O at 2.10–2.38 Å
W ×4 at 0.3807 0.7500 0.1057; neighbours 6 O at 2.03–2.17 Å, 4 W at 2.74–2.86 Å
W ×4 at 0.5935 0.2500 0.3780; neighbours 6 O at 2.05–2.16 Å, 4 W at 2.74–2.86 Å
O ×4 at 0.9154 0.7500 0.0676; neighbours 2 Mg at 2.10 Å, 3 W at 2.14–2.16 Å
O ×4 at 0.0394 0.7500 0.7278; neighbours 3 W at 2.05 Å, 1 Mg at 2.38 Å
O ×4 at 0.6103 0.7500 0.0435; neighbours 3 W at 2.12–2.17 Å, 2 Mg at 2.12 Å
O ×4 at 0.7890 0.2500 0.7713; neighbours 3 W at 2.03–2.09 Å, 2 Mg at 2.10 Å
Volume 67.4 Å³ per formula unit, formation energy -1359 kJ/mol

* * *

Crystal structure

### C12HN8
Space group Pm-3m (No. 221), 21 atoms in the conventional cell
Cell: a = 5.071 Å
H ×1 at 0.5000 0.5000 0.5000
C ×12 at 0.1554 0.1554 0.5000; neighbours 2 N at 1.43 Å, 2 C at 1.58 Å
N ×8 at 0.2558 0.2558 0.2558; neighbours 3 C at 1.43 Å
Volume 130.4 Å³ per formula unit, formation energy 1115 kJ/mol